Relaxed crystal structures (computed, ±1.2 kcal/mol per atom)

BaNiN
Space group Pnma (No. 62), 36 atoms in the conventional cell
Cell: a = 9.618 Å, b = 13.614 Å, c = 5.432 Å
Ba ×4 at 0.0028 0.7500 0.4807; neighbours 4 N at 2.74–2.81 Å
Ba ×8 at 0.8282 0.4119 0.9739; neighbours 4 N at 2.78–2.96 Å
Ni ×8 at 0.6487 0.1612 0.4465; neighbours 2 N at 1.80–1.83 Å
Ni ×4 at 0.5000 0.0000 0.0000; neighbours 2 N at 1.77 Å
N ×4 at 0.2765 0.7500 0.3379; neighbours 2 Ni at 1.83 Å, 4 Ba at 2.74–2.96 Å
N ×8 at 0.5740 0.4231 0.2277; neighbours 2 Ni at 1.77–1.80 Å, 4 Ba at 2.78–2.87 Å
Volume 59.3 Å³ per formula unit, formation energy -36 kcal/mol

Ba3NiN3
Space group P6_3/m (No. 176), 14 atoms in the conventional cell
Cell: a = 7.831 Å, c = 5.692 Å
Ba ×6 at 0.9117 0.6328 0.2500; neighbours 5 N at 2.72–2.91 Å
Ni ×2 at 0.6667 0.3333 0.7500; neighbours 3 N at 1.79 Å
N ×6 at 0.8819 0.5729 0.7500; neighbours 1 Ni at 1.79 Å, 5 Ba at 2.72–2.91 Å
Volume 151.2 Å³ per formula unit, formation energy -60 kcal/mol

Ba2NiN2
Space group I4/mmm (No. 139), 10 atoms in the conventional cell
Cell: a = 4.069 Å, c = 12.822 Å
Ba ×4 at 0.0000 0.0000 0.1460; neighbours 5 N at 2.78–2.88 Å
Ni ×2 at 0.5000 0.5000 0.0000; neighbours 2 N at 1.76 Å
N ×4 at 0.5000 0.5000 0.1371; neighbours 1 Ni at 1.76 Å, 5 Ba at 2.78–2.88 Å
Volume 106.2 Å³ per formula unit, formation energy -59 kcal/mol

Ba3Ni3N5
Space group P-1 (No. 2), 22 atoms in the conventional cell
Cell: a = 6.321 Å, b = 7.263 Å, c = 9.156 Å, α = 110.33 °, β = 109.05 °, γ = 93.86 °
Ba ×2 at 0.7893 0.3690 0.5866; neighbours 7 N at 2.67–3.50 Å
Ba ×2 at 0.6538 0.8611 0.8759; neighbours 7 N at 2.75–3.67 Å
Ba ×2 at 0.6601 0.6775 0.2064; neighbours 7 N at 2.69–3.32 Å
Ni ×2 at 0.9186 0.3270 0.9787; neighbours 4 N at 1.89–1.99 Å
Ni ×2 at 0.7782 0.9424 0.6088; neighbours 4 N at 1.84–2.00 Å, 1 Ni at 2.26 Å
Ni ×2 at 0.0661 0.8331 0.7555; neighbours 3 N at 1.82–1.90 Å, 1 Ni at 2.26 Å
N ×2 at 0.9907 0.0895 0.8284; neighbours 3 Ni at 1.88–1.99 Å, 4 Ba at 2.78–3.50 Å
N ×2 at 0.8632 0.7007 0.5314; neighbours 2 Ni at 1.84–1.88 Å, 4 Ba at 2.67–3.67 Å
N ×2 at 0.7758 0.5136 0.9015; neighbours 2 Ni at 1.89–1.93 Å, 4 Ba at 2.69–2.98 Å
N ×2 at 0.4875 0.0452 0.5714; neighbours 1 N at 1.31 Å, 2 Ni at 1.97–2.00 Å, 4 Ba at 2.78–3.40 Å
N ×2 at 0.2498 0.7386 0.9004; neighbours 2 Ni at 1.82–1.91 Å, 5 Ba at 2.75–3.47 Å
Volume 182.4 Å³ per formula unit, formation energy -44 kcal/mol

BaN6O
Space group Cc (No. 9), 32 atoms in the conventional cell
Cell: a = 6.730 Å, b = 11.099 Å, c = 6.972 Å, β = 112.01 °
Ba ×4 at 0.4471 0.8603 0.2195; neighbours 2 O at 2.61–2.67 Å, 8 N at 2.83–3.54 Å
N ×4 at 0.4774 0.7523 0.7534; neighbours 2 N at 1.17 Å, 2 Ba at 3.49–3.54 Å
N ×4 at 0.3865 0.7227 0.8603; neighbours 1 N at 1.17 Å, 2 Ba at 2.83–2.89 Å
N ×4 at 0.5704 0.2196 0.1469; neighbours 1 N at 1.18 Å, 2 Ba at 2.86–2.92 Å
N ×4 at 0.9103 0.0233 0.1722; neighbours 2 N at 1.15–1.23 Å
N ×4 at 0.5632 0.5762 0.2993; neighbours 1 N at 1.23 Å, 1 O at 1.38 Å
N ×4 at 0.7520 0.0132 0.5528; neighbours 1 N at 1.15 Å, 2 Ba at 2.99–3.05 Å
O ×4 at 0.2509 0.0104 0.3772; neighbours 1 N at 1.38 Å, 2 Ba at 2.61–2.67 Å
Volume 120.7 Å³ per formula unit, formation energy 3 kcal/mol

Ba6Os2N6O
Space group P-1 (No. 2), 15 atoms in the conventional cell
Cell: a = 7.299 Å, b = 7.396 Å, c = 7.396 Å, α = 66.24 °, β = 66.25 °, γ = 66.20 °
Ba ×2 at 0.8144 0.6606 0.2735; neighbours 1 O at 2.64 Å, 5 N at 2.81–3.06 Å
Ba ×2 at 0.2626 0.8227 0.6602; neighbours 1 O at 2.72 Å, 5 N at 2.86–3.01 Å
Ba ×2 at 0.6661 0.2529 0.8202; neighbours 1 O at 2.73 Å, 5 N at 2.81–3.00 Å
Os ×2 at 0.7503 0.7466 0.7523; neighbours 3 N at 1.78–1.84 Å
N ×2 at 0.9667 0.7647 0.5120; neighbours 1 Os at 1.84 Å, 5 Ba at 2.81–3.01 Å
N ×2 at 0.5235 0.9793 0.7472; neighbours 1 Os at 1.84 Å, 5 Ba at 2.81–3.00 Å
N ×2 at 0.7546 0.5220 0.9686; neighbours 1 Os at 1.78 Å, 5 Ba at 2.90–3.06 Å
O ×1 at 0.5000 0.5000 0.5000; neighbours 6 Ba at 2.64–2.73 Å
Volume 320.3 Å³ per formula unit, formation energy -282 kcal/mol